## Relaxed crystal structure (computed, ±0.05 eV per atom)

### GdH9C5N2O8
Space group C2 (No. 5), 50 atoms in the conventional cell
Cell: a = 11.392 Å, b = 7.043 Å, c = 6.544 Å, β = 109.05 °
Gd ×2; neighbours 8 O at 2.34–2.43 Å
H ×2; neighbours 1 C at 1.09 Å
H ×4; neighbours 1 C at 1.10 Å
H ×4; neighbours 1 N at 1.02 Å
H ×4; neighbours 1 N at 1.01 Å
H ×4; neighbours 1 C at 1.09 Å
C ×2; neighbours 1 H at 1.09 Å, 2 O at 1.26 Å
C ×4; neighbours 1 H at 1.10 Å, 2 O at 1.24–1.26 Å
C ×4; neighbours 1 H at 1.09 Å, 1 O at 1.25 Å, 1 N at 1.31 Å
N ×4; neighbours 2 H at 1.01 Å, 1 C at 1.31 Å
O ×4; neighbours 1 C at 1.26 Å, 1 Gd at 2.43 Å
O ×4; neighbours 1 C at 1.25 Å, 1 Gd at 2.38 Å
O ×4; neighbours 1 C at 1.26 Å, 1 Gd at 2.34 Å
O ×4; neighbours 1 C at 1.24 Å, 1 Gd at 2.43 Å
Volume 248.2 Å³ per formula unit, formation energy -27.11 eV per formula unit